## Lowest-energy products of mixtures of solids, 0 K (calculated)

WCl4 + 4 Tl → W + 4 TlCl   -3.56 ± 0.18 eV
ZrF4 + In: no products of lower energy found
2 IrCl3 + 3 SnCl2 → 2 Ir + 3 SnCl4   -1.31 ± 0.3 eV
MgBr2 + BaBr2: no products of lower energy found
SiO2 + As2O5: no products of lower energy found
SnI4 + RhI3: no products of lower energy found
EuBr2 + Nb: no products of lower energy found
V2O5 + WO3: no products of lower energy found
PbO + Re2O7 → PbRe2O8   -1.63 ± 0.18 eV
MoSe2 + PdSe: no products of lower energy found

## Polymorphs of WCo3 (±3 kJ/mol)

A) Pm-3m, 46.1 Å³ per formula unit, relative energy 14.2 kJ/mol; a = 3.585 Å
   Co (0.500, 0.500, 0.000): 8 Co at 2.54 Å, 4 W at 2.54 Å
   W (0.000, 0.000, 0.000): 12 Co at 2.54 Å, 6 W at 3.59 Å

B) P6_3/mmc, 45.9 Å³ per formula unit, relative energy 0.0 kJ/mol; a = 5.091 Å, c = 4.085 Å
   Co (0.838, 0.676, 0.250): 8 Co at 2.47–2.62 Å, 4 W at 2.54 Å
   W (0.333, 0.667, 0.250): 12 Co at 2.54 Å, 6 W at 3.58 Å

## Polymorphs of Mg14WCo (±10 kJ/mol)

A) P-6m2, 323.3 Å³ per formula unit, energy above the lowest 47.9 kJ/mol
   Mg: 10 to 12 Mg at 2.90–3.27 Å, 0 to 2 Co at 2.96–3.09 Å, 0 to 2 W at 2.98–3.09 Å
   Co: 12 Mg at 2.96–3.09 Å
   W: 12 Mg at 2.98–3.09 Å
B) Pm, 330.6 Å³ per formula unit, energy above the lowest 0.0 kJ/mol
   Mg: 8 to 12 Mg at 2.86–3.43 Å, 0 to 2 Co at 2.79–3.22 Å, 0 to 2 W at 2.81–3.27 Å
   Co: 1 W at 2.36 Å, 9 Mg at 2.79–3.22 Å
   W: 1 Co at 2.36 Å, 10 Mg at 2.81–3.27 Å